## LaMO3 in Pm-3m (No. 221): M = Ti, Mn, Fe, Ni, Cu and Zn (computed, ±3 kJ/mol per atom)

| compound | a (Å) | volume per formula unit (Å³) | M–O distance (Å) | formation energy from the elements (kJ/mol) |
| --- | --- | --- | --- | --- |
| LaTiO3 | 3.918 | 60.1 | 1.96 | −1670 |
| LaMnO3 | 3.878 | 58.3 | 1.94 | −1422 |
| LaFeO3 | 3.898 | 59.2 | 1.95 | −1337 |
| LaNiO3 | 3.801 | 54.9 | 1.90 | −1191 |
| LaCuO3 | 3.828 | 56.1 | 1.91 | −1072 |
| LaZnO3 | 3.884 | 58.6 | 1.94 | −1137 |

## MgGAsO5 in P2_12_12_1 (No. 19): G = Ti, V, Cr, Mn and Fe (±0.03 eV/atom)

compound,a (Å),b (Å),c (Å),volume per formula unit (Å³),G–O distance (Å),formation energy from the elements (eV/atom)
MgTiAsO5,6.134,8.182,8.359,104.9,1.86,-2.407
MgVAsO5,6.026,8.040,8.260,100.1,1.87,-2.220
MgCrAsO5,5.929,7.863,8.222,95.8,1.90,-2.125
MgMnAsO5,5.873,8.032,8.463,99.8,1.85,-2.068
MgFeAsO5,6.015,8.084,8.310,101.0,1.85,-1.939

## MgXF5 in P2_1/c (No. 14): X = Ti, V, Mn, Fe, Co and Ni (±0.03 eV per atom)

compound,a (Å),b (Å),c (Å),β (°),volume per formula unit (Å³),X–F distance (Å),formation energy (eV per formula unit)
MgTiF5,5.150,9.588,7.426,108.8,86.8,1.89,-25.68
MgVF5,5.005,9.563,7.404,109.5,83.5,1.86,-24.01
MgMnF5,4.974,9.354,7.655,110.1,83.6,1.80,-22.33
MgFeF5,5.033,9.542,7.382,109.1,83.7,1.85,-21.61
MgCoF5,5.016,9.448,7.298,109.3,81.6,1.82,-19.49
MgNiF5,4.859,9.245,7.377,110.7,77.5,1.75,-18.36